# Crystal structures (computed, machine-learned potential, ±0.04 eV/atom)

### RbSbSO4F2
Space group Pna2_1 (No. 33), 36 atoms in the conventional cell
Cell: a = 9.501 Å, b = 11.456 Å, c = 5.157 Å
Rb ×4 at 0.0161 0.8420 0.2481
Sb ×4 at 0.3307 0.9164 0.7460
S ×4 at 0.2966 0.1332 0.2032
O ×4 at 0.1964 0.0586 0.3342
O ×4 at 0.9155 0.3339 0.3664
O ×4 at 0.8557 0.4253 0.9652
O ×4 at 0.7246 0.2605 0.0991
F ×4 at 0.1791 0.3412 0.5794
F ×4 at 0.8717 0.0641 0.2821
Volume 140.3 Å³ per formula unit, formation energy -2.061 eV/atom

### RbUSO6F
Space group Pca2_1 (No. 29), 120 atoms in the conventional cell
Cell: a = 25.241 Å, b = 6.735 Å, c = 11.378 Å
Rb ×4 at 0.9102 0.2062 0.7856
Rb ×4 at 0.2395 0.1839 0.2976
Rb ×4 at 0.5765 0.1497 0.7885
U ×4 at 0.5388 0.6016 0.5419
U ×4 at 0.8700 0.6001 0.4887
U ×4 at 0.2033 0.6010 0.5596
S ×4 at 0.1818 0.9076 0.0251
S ×4 at 0.6528 0.9085 0.5573
S ×4 at 0.0134 0.0944 0.0405
O ×4 at 0.2298 0.5928 0.7037
O ×4 at 0.3207 0.5967 0.9130
O ×4 at 0.8085 0.7480 0.0824
O ×4 at 0.6301 0.6051 0.1446
O ×4 at 0.4797 0.0583 0.6646
O ×4 at 0.5130 0.6063 0.6872
O ×4 at 0.3557 0.7491 0.4892
O ×4 at 0.9354 0.5916 0.8975
O ×4 at 0.1764 0.9509 0.1487
O ×4 at 0.3300 0.0837 0.4513
O ×4 at 0.4366 0.1527 0.4824
O ×4 at 0.5051 0.9144 0.4778
O ×4 at 0.3491 0.0476 0.9333
O ×4 at 0.6307 0.5869 0.8335
O ×4 at 0.7362 0.1542 0.9939
O ×4 at 0.9733 0.2518 0.0199
O ×4 at 0.3306 0.9160 0.1270
O ×4 at 0.1004 0.1525 0.6037
F ×4 at 0.4516 0.5569 0.4825
F ×4 at 0.6145 0.4398 0.6057
F ×4 at 0.7792 0.5587 0.4950
Volume 161.2 Å³ per formula unit, formation energy -2.631 eV/atom